# Crystal structures (calculated, ±5 kJ/mol per atom)

### CuHoSe2
Space group P-3m1 (No. 164), 4 atoms in the conventional cell
Cell: a = 3.946 Å, c = 6.289 Å
Ho ×1 at 0.0000 0.0000 0.5000
Cu ×1 at 0.0000 0.0000 0.0000
Se ×2 at 0.3333 0.6667 0.2337
Volume 84.8 Å³ per formula unit, formation energy -530 kJ/mol
Same arrangement of atoms: CoFeSe2, CrVSe2, NiMnSe2, AgGdSe2

---

### Li3FeF6
Space group C2/m (No. 12), 40 atoms in the conventional cell
Cell: a = 9.050 Å, b = 5.307 Å, c = 9.524 Å, β = 117.44 °
Li ×4 at 0.0801 0.5000 0.8324
Li ×4 at 0.9113 0.0000 0.6609
Li ×4 at 0.2445 0.0000 0.7834
Fe ×2 at 0.0000 0.5000 0.5000
Fe ×2 at 0.5000 0.5000 0.0000
F ×4 at 0.2077 0.0000 0.9861
F ×8 at 0.9185 0.2515 0.8374
F ×8 at 0.0752 0.7497 0.6691
F ×4 at 0.2935 0.0000 0.5019
Volume 101.5 Å³ per formula unit, formation energy -2839 kJ/mol

---

### MoSF4
Space group Pca2_1 (No. 29), 144 atoms in the conventional cell
Cell: a = 10.938 Å, b = 8.241 Å, c = 27.638 Å
Mo ×4 at 0.3977 0.0474 0.5899
Mo ×4 at 0.2606 0.1223 0.4554
Mo ×4 at 0.9844 0.3751 0.5209
Mo ×4 at 0.5662 0.4458 0.7051
Mo ×4 at 0.4329 0.5910 0.8389
Mo ×4 at 0.2198 0.9390 0.7738
S ×4 at 0.4955 0.9481 0.6464
S ×4 at 0.4263 0.0383 0.4299
S ×4 at 0.0722 0.5808 0.4953
S ×4 at 0.6691 0.3737 0.6460
S ×4 at 0.5195 0.4030 0.8747
S ×4 at 0.3054 0.1544 0.7904
F ×4 at 0.4014 0.8615 0.5460
F ×4 at 0.5247 0.1263 0.5524
F ×4 at 0.3635 0.2504 0.6131
F ×4 at 0.2415 0.9749 0.6034
F ×4 at 0.2998 0.1480 0.5232
F ×4 at 0.1861 0.9312 0.4730
F ×4 at 0.1714 0.1282 0.3984
F ×4 at 0.2844 0.3448 0.4515
F ×4 at 0.0816 0.2155 0.4854
F ×4 at 0.8717 0.3358 0.4725
F ×4 at 0.8652 0.4625 0.5596
F ×4 at 0.0818 0.3256 0.5734
F ×4 at 0.6637 0.6085 0.7296
F ×4 at 0.6400 0.3092 0.7546
F ×4 at 0.4457 0.2890 0.7060
F ×4 at 0.4608 0.5919 0.6768
F ×4 at 0.4600 0.5191 0.7731
F ×4 at 0.5631 0.7310 0.8305
F ×4 at 0.3784 0.7139 0.8904
F ×4 at 0.2776 0.5063 0.8311
F ×4 at 0.3478 0.7932 0.7952
F ×4 at 0.2778 0.9051 0.7116
F ×4 at 0.0720 0.0116 0.7503
F ×4 at 0.1455 0.8879 0.8323
Volume 103.8 Å³ per formula unit, formation energy -1169 kJ/mol

---

### NiTi4S8
Space group C2/m (No. 12), 26 atoms in the conventional cell
Cell: a = 11.270 Å, b = 6.779 Å, c = 8.080 Å, β = 133.67 °
Ti ×4 at 0.0000 0.2573 0.5000
Ti ×4 at 0.7591 0.5000 0.0030
Ni ×2 at 0.0000 0.0000 0.0000
S ×4 at 0.4622 0.5000 0.6710
S ×4 at 0.4530 0.0000 0.6658
S ×8 at 0.2942 0.7468 0.8317
Volume 223.3 Å³ per formula unit, formation energy -1717 kJ/mol

---

### Li2MnH3P4O14
Space group P1 (No. 1), 48 atoms in the conventional cell
Cell: a = 4.871 Å, b = 8.121 Å, c = 13.733 Å, α = 82.93 °, β = 84.21 °, γ = 80.16 °
Li ×1 at 0.8532 0.1522 0.1373
Li ×1 at 0.7513 0.7113 0.3756
Li ×1 at 0.2395 0.3085 0.6270
Li ×1 at 0.1190 0.7478 0.8329
Mn ×1 at 0.9956 0.5053 0.0040
Mn ×1 at 0.5009 0.9985 0.5011
P ×1 at 0.0740 0.7343 0.5587
P ×1 at 0.8316 0.3926 0.7952
P ×1 at 0.6697 0.9005 0.7108
P ×1 at 0.5602 0.2694 0.9903
P ×1 at 0.4369 0.7456 0.0113
P ×1 at 0.3245 0.0996 0.2899
P ×1 at 0.1891 0.6127 0.2065
P ×1 at 0.9331 0.2587 0.4440
H ×1 at 0.9039 0.0748 0.7680
H ×1 at 0.9759 0.4922 0.4932
H ×1 at 0.5489 0.6008 0.7311
H ×1 at 0.4858 0.3984 0.2558
H ×1 at 0.4668 0.9999 0.9964
H ×1 at 0.0968 0.9114 0.2445
O ×1 at 0.9611 0.5139 0.8430
O ×1 at 0.9176 0.7722 0.6643
O ×1 at 0.1364 0.5457 0.5625
O ×1 at 0.0096 0.7415 0.2650
O ×1 at 0.6235 0.4841 0.7186
O ×1 at 0.8217 0.9692 0.7883
O ×1 at 0.8800 0.8173 0.4813
O ×1 at 0.6769 0.0920 0.0253
O ×1 at 0.6293 0.3036 0.8756
O ×1 at 0.6657 0.1891 0.4456
O ×1 at 0.4590 0.8008 0.7617
O ×1 at 0.7505 0.7133 0.9928
O ×1 at 0.5750 0.0404 0.6314
O ×1 at 0.2855 0.6386 0.9592
O ×1 at 0.6924 0.3873 0.0432
O ×1 at 0.4238 0.9606 0.3697
O ×1 at 0.2427 0.2999 0.0055
O ×1 at 0.5379 0.1903 0.2332
O ×1 at 0.3425 0.8080 0.5530
O ×1 at 0.3703 0.7186 0.1260
O ×1 at 0.3270 0.9297 0.9789
O ×1 at 0.1226 0.1830 0.5229
O ×1 at 0.1541 0.0260 0.2203
O ×1 at 0.4129 0.5123 0.2743
O ×1 at 0.0195 0.2552 0.7466
O ×1 at 0.8610 0.4525 0.4433
O ×1 at 0.0971 0.2362 0.3395
O ×1 at 0.0477 0.5040 0.1553
Volume 264.7 Å³ per formula unit, formation energy -5131 kJ/mol

---

### Ba2DyMoO6
Space group Fm-3m (No. 225), 40 atoms in the conventional cell
Cell: a = 8.370 Å
Ba ×8 at 0.2500 0.2500 0.7500
Dy ×4 at 0.0000 0.0000 0.0000
Mo ×4 at 0.0000 0.0000 0.5000
O ×24 at 0.7347 0.0000 0.0000
Volume 146.6 Å³ per formula unit, formation energy -2975 kJ/mol
Same arrangement of atoms: Sr2TbNbO6, Rb2ScAuBr6, Cs2RbScI6, K2CuYCl6